# Relaxed crystal structures (calculated, from a machine-learned potential, ±3 kJ/mol per atom)

CuC4O4
Space group C2/c (No. 15), 36 atoms in the conventional cell
Cell: a = 10.705 Å, b = 8.889 Å, c = 5.638 Å, β = 117.33 °
Cu ×4; neighbours 6 O at 1.94–2.35 Å
C ×8; neighbours 1 O at 1.26 Å, 2 C at 1.46 Å
C ×8; neighbours 1 O at 1.24 Å, 2 C at 1.46 Å
O ×8; neighbours 1 C at 1.26 Å, 2 Cu at 1.96–2.35 Å
O ×8; neighbours 1 C at 1.24 Å, 1 Cu at 1.94 Å
Volume 119.2 Å³ per formula unit, formation energy −507 kJ/mol

BaDySnNbO6
Space group Cc (No. 9), 40 atoms in the conventional cell
Cell: a = 8.462 Å, b = 8.448 Å, c = 8.495 Å, β = 90.53 °
Ba ×4; neighbours 12 O at 2.76–3.27 Å
Dy ×4; neighbours 6 O at 2.20–2.33 Å
Nb ×4; neighbours 6 O at 1.87–2.18 Å
Sn ×4; neighbours 3 O at 2.16–2.19 Å
O ×4; neighbours 1 Nb at 1.89 Å, 1 Dy at 2.31 Å, 2 Ba at 2.82–2.91 Å
O ×4; neighbours 1 Nb at 1.89 Å, 1 Dy at 2.25 Å, 2 Ba at 2.76–2.98 Å
O ×4; neighbours 1 Nb at 2.14 Å, 1 Sn at 2.19 Å, 1 Dy at 2.20 Å, 2 Ba at 2.85–3.27 Å
O ×4; neighbours 1 Nb at 2.14 Å, 1 Sn at 2.16 Å, 1 Dy at 2.24 Å, 2 Ba at 2.94–3.22 Å
O ×4; neighbours 1 Nb at 1.87 Å, 1 Dy at 2.33 Å, 2 Ba at 2.95–3.05 Å
O ×4; neighbours 1 Sn at 2.17 Å, 1 Nb at 2.18 Å, 1 Dy at 2.20 Å, 2 Ba at 2.90–3.10 Å
Volume 151.8 Å³ per formula unit, formation energy −2877 kJ/mol

CrO2
Space group P4_2/mnm (No. 136), 6 atoms in the conventional cell
Cell: a = 4.394 Å, c = 2.909 Å
Cr ×2; neighbours 6 O at 1.88–1.91 Å
O ×4; neighbours 3 Cr at 1.88–1.91 Å
Volume 28.1 Å³ per formula unit, formation energy −587 kJ/mol
Same arrangement of atoms: DyBr2, PbCl2, YbF2, CaCl2

K2TlInCl6
Space group Fm-3m (No. 225), 40 atoms in the conventional cell
Cell: a = 10.878 Å
K ×8; neighbours 12 Cl at 3.85 Å
Tl ×4; neighbours 6 Cl at 2.95 Å
In ×4; neighbours 6 Cl at 2.49 Å
Cl ×24; neighbours 1 In at 2.49 Å, 1 Tl at 2.95 Å, 4 K at 3.85 Å
Volume 321.8 Å³ per formula unit, formation energy −1550 kJ/mol
Same arrangement of atoms: Ba2YRuO6, Ba2YbReO6, Rb2LiNdF6, Sr2ZrGeO6

---

# Relaxed crystal structures (±0.05 eV per atom)

### BaTm2O4
Space group Cmcm (No. 63), 28 atoms in the conventional cell
Cell: a = 3.385 Å, b = 11.123 Å, c = 11.288 Å
Ba ×4 at 0.5000 0.1130 0.7500
Tm ×8 at 0.5000 0.3658 0.9298
O ×4 at 0.5000 0.0000 0.5000
O ×4 at 0.5000 0.4363 0.7500
O ×8 at 0.5000 0.2612 0.1014
Volume 106.2 Å³ per formula unit, formation energy -25.45 eV per formula unit

### SiO2
Space group R-3m (No. 166), 108 atoms in the conventional cell
Cell: a = 13.556 Å, c = 14.789 Å
Si ×36 at 0.8953 0.5621 0.4376
O ×18 at 0.9291 0.5958 0.3333
O ×18 at 0.8017 0.9008 0.8790
O ×18 at 0.7866 0.2134 0.4637
O ×18 at 0.0000 0.3526 0.5000
Volume 65.4 Å³ per formula unit, formation energy -9.45 eV per formula unit

### HfMnGa2
Space group Pnma (No. 62), 48 atoms in the conventional cell
Cell: a = 10.010 Å, b = 8.422 Å, c = 9.010 Å
Hf ×8 at 0.4533 0.9755 0.6687
Hf ×4 at 0.1805 0.7500 0.6637
Mn ×8 at 0.2499 0.0006 0.9191
Mn ×4 at 0.0000 0.5000 0.5000
Ga ×8 at 0.1826 0.4203 0.6706
Ga ×4 at 0.8823 0.7500 0.0649
Ga ×4 at 0.1272 0.7500 0.9829
Ga ×4 at 0.5960 0.7500 0.1429
Ga ×4 at 0.3957 0.7500 0.8851
Volume 63.3 Å³ per formula unit, formation energy -1.84 eV per formula unit

### Sm3Cu3Sb4
Space group I-43d (No. 220), 40 atoms in the conventional cell
Cell: a = 9.576 Å
Sm ×12 at 0.2500 0.3750 0.0000
Cu ×12 at 0.2500 0.8750 0.0000
Sb ×16 at 0.3292 0.6708 0.1708
Volume 219.5 Å³ per formula unit, formation energy -9.29 eV per formula unit

### Li3InBr6
Space group P-31c (No. 163), 20 atoms in the conventional cell
Cell: a = 6.718 Å, c = 12.432 Å
Li ×4 at 0.6667 0.3333 0.5345
Li ×2 at 0.0000 0.0000 0.2500
In ×2 at 0.6667 0.3333 0.2500
Br ×12 at 0.3175 0.3405 0.6237
Volume 243.0 Å³ per formula unit, formation energy -14.48 eV per formula unit

### LiTi6O12
Space group P2_1 (No. 4), 38 atoms in the conventional cell
Cell: a = 5.758 Å, b = 9.434 Å, c = 7.691 Å, β = 98.96 °
Li ×2 at 0.4527 0.0495 0.2734
Ti ×2 at 0.3750 0.6463 0.0675
Ti ×2 at 0.1176 0.3649 0.9370
Ti ×2 at 0.4561 0.3704 0.2747
Ti ×2 at 0.1874 0.8499 0.4060
Ti ×2 at 0.2898 0.1339 0.6070
Ti ×2 at 0.9624 0.1369 0.2691
O ×2 at 0.5721 0.7652 0.9628
O ×2 at 0.3013 0.5284 0.8515
O ×2 at 0.0725 0.7311 0.9647
O ×2 at 0.4022 0.7297 0.2978
O ×2 at 0.5276 0.4720 0.4864
O ×2 at 0.1981 0.4700 0.1517
O ×2 at 0.1373 0.9734 0.1806
O ×2 at 0.2688 0.2228 0.3645
O ×2 at 0.2502 0.7603 0.6442
O ×2 at 0.8839 0.7684 0.2895
O ×2 at 0.0298 0.0287 0.4852
O ×2 at 0.3665 0.0287 0.8174
Volume 206.3 Å³ per formula unit, formation energy -60.06 eV per formula unit

### CaPtIn
Space group Pnma (No. 62), 12 atoms in the conventional cell
Cell: a = 7.215 Å, b = 4.392 Å, c = 8.267 Å
Ca ×4 at 0.0279 0.2500 0.3217
In ×4 at 0.3498 0.7500 0.4344
Pt ×4 at 0.2292 0.7500 0.1218
Volume 65.5 Å³ per formula unit, formation energy -2.45 eV per formula unit

### Ag10Si4O13
Space group P-1 (No. 2), 54 atoms in the conventional cell
Cell: a = 7.737 Å, b = 8.157 Å, c = 13.332 Å, α = 78.13 °, β = 84.36 °, γ = 67.76 °
Si ×2 at 0.9096 0.6313 0.3348
Si ×2 at 0.9805 0.8388 0.8690
Si ×2 at 0.3719 0.4046 0.7851
Si ×2 at 0.8093 0.6990 0.7352
Ag ×2 at 0.7363 0.2765 0.4072
Ag ×2 at 0.3719 0.3641 0.0258
Ag ×2 at 0.7944 0.2743 0.8389
Ag ×2 at 0.9287 0.0680 0.5878
Ag ×2 at 0.1376 0.0161 0.9275
Ag ×2 at 0.4758 0.0091 0.1275
Ag ×2 at 0.7044 0.4826 0.5654
Ag ×2 at 0.5428 0.2175 0.5850
Ag ×2 at 0.2343 0.9377 0.7431
Ag ×2 at 0.2771 0.0638 0.5174
O ×2 at 0.7849 0.6635 0.4377
O ×2 at 0.5045 0.7175 0.1171
O ×2 at 0.4769 0.4507 0.6804
O ×2 at 0.1283 0.6193 0.8976
O ×2 at 0.0468 0.7420 0.3144
O ×2 at 0.1838 0.1338 0.0445
O ×2 at 0.2463 0.4208 0.1682
O ×2 at 0.2238 0.3151 0.7659
O ×2 at 0.9663 0.5856 0.6589
O ×2 at 0.4953 0.0292 0.3011
O ×2 at 0.7431 0.3850 0.1921
O ×2 at 0.6346 0.8144 0.6539
O ×2 at 0.8840 0.8505 0.7607
Volume 381.0 Å³ per formula unit, formation energy -32.30 eV per formula unit